Reactions of solids, 0 K (computed, machine-learned potential)

3 ZnF2 + Ga2S3 → 3 ZnS + 2 GaF3   -140 ± 30 kJ/mol
2 LiCl + Ag2Se → Li2Se + 2 AgCl   186 ± 20 kJ/mol
2 Rb2O + HfI4 → 4 RbI + HfO2   -1312 ± 18 kJ/mol

* * *

Crystal structures of ZnMnF5 (±5 kJ/mol)

A) P2_1/c, 84.8 Å³ per formula unit, energy above the lowest 0.4 kJ/mol
   Mn: 6 F at 1.80–2.13 Å
   Zn: 6 F at 1.97–2.17 Å
   F: 1 Mn at 1.88 Å, 1 Zn at 1.97 Å
   F: 1 Mn at 1.86 Å, 2 Zn at 2.08–2.17 Å
   F: 1 Mn at 1.80 Å, 1 Zn at 2.01 Å
   F: 1 Mn at 1.84 Å, 1 Zn at 1.97 Å
   F: 1 Zn at 2.04 Å, 2 Mn at 2.09–2.13 Å
B) C2/c, 87.0 Å³ per formula unit, energy above the lowest 0.0 kJ/mol
   Mn: 6 F at 1.83–2.11 Å
   Zn: 5 F at 1.97–2.00 Å
   F: 1 Zn at 2.00 Å, 2 Mn at 2.11 Å
   F: 1 Mn at 1.83 Å, 1 Zn at 1.97 Å
   F: 1 Mn at 1.85 Å, 1 Zn at 1.99 Å

* * *

Mixtures of solids and their lowest-energy products at 0 K

ZnF2 + Ir: no products of lower energy found
Y2Se3 + Sc = ScSe + 2 YSe   -72 ± 20 kJ/mol
HfBr4 + W: no products of lower energy found
NH3 + DyN: no products of lower energy found
HgBr2 + LuBr3: no products of lower energy found
Sm2O3 + Pb: no products of lower energy found
RbF + KF: no products of lower energy found
HCl + PmCl3: no products of lower energy found
2 CCl3 + 3 Sr = 2 C + 3 SrCl2   -2291 ± 20 kJ/mol
Al2S3 + MgS = MgAl2S4   -20 ± 15 kJ/mol

* * *

ZnF2 + ReF7: no products of lower energy found

18 ThI4 + 24 Sc -> 7 Th + 2 Sc12I25 + 11 ThI2
Formation energies (eV): ThI4 -6.943; Sc 0.000; Th 0.000; Sc12I25 -47.620; ThI2 -3.756.
ΔE = 7×(0.000) + 2×(-47.620) + 11×(-3.756) − 18×(-6.943) − 24×(0.000) ≈ -11.58 ± 0.8 eV

2 PuS2 + 2 Tl -> Pu2S3 + Tl2S
Formation energies (eV): PuS2 -5.4075; Tl 0.0000; Pu2S3 -10.8692; Tl2S -0.8716.
ΔE = 1×(-10.8692) + 1×(-0.8716) − 2×(-5.4075) − 2×(0.0000) ≈ -0.93 ± 0.7 eV

ThCl4 + ZnCl2: no products of lower energy found

CdI2 + Eu -> Cd + EuI2
Formation energies (eV): CdI2 -2.13; Eu 0.00; Cd 0.00; EuI2 -5.78.
ΔE = 1×(0.00) + 1×(-5.78) − 1×(-2.13) − 1×(0.00) = -3.65 ± 0.08 eV

PbO2 + Gd2O3: no products of lower energy found

PmCl3 + MgCl2: no products of lower energy found

ReSe2 + SrSe: no products of lower energy found

* * *

Reactions of solids, 0 K

2 ZnF2 + HfS2 ⟶ 2 ZnS + HfF4   -2.95 ± 0.2 eV
2 K3N + Y2S3 ⟶ 3 K2S + 2 YN   -10.66 ± 0.4 eV
3 KI + GaBr3 ⟶ 3 KBr + GaI3   -0.27 ± 0.07 eV
3 CaS + Gd2Te3 ⟶ 3 CaTe + Gd2S3   -0.37 ± 0.3 eV
4 GaBr3 + 3 HfF4 ⟶ 4 GaF3 + 3 HfBr4   6.74 ± 0.2 eV
3 CdI2 + 2 ScBr3 ⟶ 3 CdBr2 + 2 ScI3   1.25 ± 0.12 eV
3 BeO + Ca3N2 ⟶ Be3N2 + 3 CaO   -2.78 ± 0.4 eV
3 AgI + LaBr3 ⟶ 3 AgBr + LaI3   1.21 ± 0.07 eV

* * *

3 ZnF2 + 2 ScBr3 ⟶ 3 ZnBr2 + 2 ScF3
Formation energies (kcal/mol): ZnF2 -185; ScBr3 -170; ZnBr2 -77; ScF3 -395.
ΔE = 3×(-77) + 2×(-395) − 3×(-185) − 2×(-170) = -126 ± 3 kcal/mol

Nd2O3 + 2 LuI3 ⟶ 2 NdI3 + Lu2O3
Formation energies (kcal/mol): Nd2O3 -432; LuI3 -133; NdI3 -142; Lu2O3 -458.
ΔE = 2×(-142) + 1×(-458) − 1×(-432) − 2×(-133) = -44 ± 5 kcal/mol

Na2Te + Rb2O ⟶ Na2O + Rb2Te
Formation energies (kcal/mol): Na2Te -77; Rb2O -77; Na2O -99; Rb2Te -81.
ΔE = 1×(-99) + 1×(-81) − 1×(-77) − 1×(-77) = -26 ± 4 kcal/mol

Y2Se3 + 2 LaCl3 ⟶ 2 YCl3 + La2Se3
Formation energies (kcal/mol): Y2Se3 -253; LaCl3 -257; YCl3 -243; La2Se3 -266.
ΔE = 2×(-243) + 1×(-266) − 1×(-253) − 2×(-257) = 15 ± 9 kcal/mol

4 NdN + 3 ZrSe2 ⟶ 2 Nd2Se3 + Zr3N4
Formation energies (kcal/mol): NdN -73; ZrSe2 -105; Nd2Se3 -254; Zr3N4 -272.
ΔE = 2×(-254) + 1×(-272) − 4×(-73) − 3×(-105) = -173 ± 13 kcal/mol

3 ZnI2 + 2 NdCl3 ⟶ 3 ZnCl2 + 2 NdI3
Formation energies (kcal/mol): ZnI2 -51.9; NdCl3 -248.0; ZnCl2 -100.4; NdI3 -141.9.
ΔE = 3×(-100.4) + 2×(-141.9) − 3×(-51.9) − 2×(-248.0) ≈ 67 ± 3 kcal/mol

* * *

Mixtures of solids and their lowest-energy products at 0 K

ZnF2 + DyF3: no products of lower energy found
AlI3 + Ho = Al + HoI3   -278 ± 10 kJ/mol
3 Na2Se + 2 Er = 5 Na + ErSe + NaErSe2   -51 ± 40 kJ/mol
3 GeF2 + 2 Tb = 3 Ge + 2 TbF3   -1517 ± 20 kJ/mol

* * *

ZnF2 + CeF4: no products of lower energy found

IrBr3 + PdBr2: no products of lower energy found

ReO2 + HfO2: no products of lower energy found

GeF4 + 3 CsF = Cs3GeF7
Formation energies (kcal/mol): GeF4 -295; CsF -133; Cs3GeF7 -765.
ΔE = 1×(-765) − 1×(-295) − 3×(-133) = -71 ± 1.8 kcal/mol

5 FeSe + 9 Rb2Se = Fe + 2 Rb9Fe2Se7
Formation energies (kcal/mol): FeSe -13.6; Rb2Se -86.4; Fe 0.0; Rb9Fe2Se7 -478.9.
ΔE = 1×(0.0) + 2×(-478.9) − 5×(-13.6) − 9×(-86.4) ≈ -112 ± 30 kcal/mol

Sb2O3 + MoO3 = MoO2 + 2 SbO2
Formation energies (kcal/mol): Sb2O3 -171; MoO3 -180; MoO2 -141; SbO2 -110.
ΔE = 1×(-141) + 2×(-110) − 1×(-171) − 1×(-180) = -10 ± 3 kcal/mol

3 TcS2 + 4 Ac = 3 Tc + 2 Ac2S3
Formation energies (kcal/mol): TcS2 -48; Ac 0; Tc 0; Ac2S3 -287.
ΔE = 3×(0) + 2×(-287) − 3×(-48) − 4×(0) = -430 ± 30 kcal/mol

In2S3 + 2 Ga = In + 2 GaS + InS
Formation energies (kcal/mol): In2S3 -85; Ga 0; In 0; GaS -37; InS -31.
ΔE = 1×(0) + 2×(-37) + 1×(-31) − 1×(-85) − 2×(0) = -20 ± 6 kcal/mol

* * *

Crystal structures of ZnFeF5

a) P2_1/c, 87.2 Å³ per formula unit, relative energy 0.0 kJ/mol; a = 5.112 Å, b = 9.675 Å, c = 7.441 Å, β = 108.6 °
   Zn (0.501, 0.001, 0.221): 5 F at 1.92–2.15 Å
   Fe (0.088, 0.760, 0.375): 6 F at 1.87–1.95 Å
   F (0.389, 0.884, 0.399): 1 Fe at 1.92 Å, 1 Zn at 1.96 Å
   F (0.343, 0.608, 0.478): 1 Fe at 1.95 Å, 2 Zn at 2.03–2.15 Å
   F (0.145, 0.411, 0.218): 1 Fe at 1.87 Å, 1 Zn at 1.92 Å
   F (0.223, 0.142, 0.166): 1 Fe at 1.90 Å, 1 Zn at 1.92 Å
   F (0.127, 0.698, 0.136): 2 Fe at 1.93 Å

b) C2/c, 85.8 Å³ per formula unit, relative energy 0.6 kJ/mol; a = 8.421 Å, b = 6.128 Å, c = 7.436 Å, β = 116.5 °
   Zn (0.500, 0.024, 0.250): 4 F at 1.91–2.00 Å
   Fe (0.000, 0.000, 0.500): 6 F at 1.89–1.97 Å
   F (0.000, 0.105, 0.750): 2 Fe at 1.97 Å
   F (0.253, 0.449, 0.862): 1 Fe at 1.89 Å, 1 Zn at 1.91 Å
   F (0.969, 0.700, 0.540): 1 Fe at 1.90 Å, 1 Zn at 2.00 Å

* * *

Crystal structures of ZnO2F2 (±3 kJ/mol)

1) P-1, 126.6 Å³ per formula unit, relative energy 546.8 kJ/mol
   Zn: 4 F at 1.96 Å
   F: 2 Zn at 1.96 Å

2) P-1, 69.7 Å³ per formula unit, relative energy 0.1 kJ/mol
   Zn: 6 F at 2.04 Å
   O: 1 O at 1.21 Å
   F: 3 Zn at 2.04 Å

3) P1, 69.6 Å³ per formula unit, relative energy 0.0 kJ/mol
   Zn: 6 F at 2.04 Å
   O: 1 O at 1.21 Å
   F: 3 Zn at 2.04 Å

4) P1, 73.8 Å³ per formula unit, relative energy 34.9 kJ/mol
   Zn: 5 F at 1.91–2.09 Å
   O: 1 O at 1.21 Å
   F: 2 to 3 Zn at 1.91–2.09 Å